## Crystal structures (calculated, from a machine-learned potential, ±0.05 eV/atom)

V3O4F2
Space group C2/m (No. 12), 36 atoms in the conventional cell
Cell: a = 6.757 Å, b = 6.300 Å, c = 8.898 Å, β = 90.08 °
V ×4 at 0.0003 0.0000 0.3267; neighbours 3 O at 1.90–1.97 Å, 3 F at 1.99–2.04 Å
V ×2 at 0.5000 0.5000 0.0000; neighbours 4 O at 1.93–1.99 Å, 2 F at 2.01 Å
V ×4 at 0.4555 0.0000 0.1657; neighbours 5 O at 1.74–1.95 Å, 1 F at 2.31 Å
V ×2 at 0.5000 0.0000 0.5000; neighbours 4 O at 1.96 Å, 2 F at 2.06 Å
O ×4 at 0.8016 0.0000 0.8350; neighbours 3 V at 1.74–1.99 Å
O ×8 at 0.4977 0.1983 0.3308; neighbours 3 V at 1.90–1.96 Å
O ×4 at 0.5000 0.1941 0.0000; neighbours 3 V at 1.93 Å
F ×4 at 0.7974 0.0000 0.1644; neighbours 3 V at 1.99–2.31 Å
F ×4 at 0.8047 0.0000 0.5006; neighbours 3 V at 2.02–2.06 Å
Volume 94.7 Å³ per formula unit, formation energy -2.703 eV/atom

CaPd2Tl
Space group Amm2 (No. 38), 8 atoms in the conventional cell
Cell: a = 4.310 Å, b = 3.594 Å, c = 10.288 Å
Ca ×2 at 0.5000 0.0000 0.3974; neighbours 7 Pd at 2.78–2.97 Å, 6 Tl at 3.52–3.72 Å, 4 Ca at 3.59–4.31 Å
Tl ×2 at 0.0000 0.5000 0.6032; neighbours 7 Pd at 2.79–2.96 Å, 6 Ca at 3.52–3.72 Å, 2 Tl at 3.59 Å
Pd ×2 at 0.5000 0.0000 0.6673; neighbours 2 Pd at 2.74 Å, 3 Ca at 2.78–2.97 Å, 4 Tl at 2.88 Å
Pd ×2 at 0.0000 0.5000 0.3323; neighbours 2 Pd at 2.74 Å, 3 Tl at 2.79–2.96 Å, 4 Ca at 2.88 Å
Volume 79.7 Å³ per formula unit, formation energy -0.523 eV/atom

CuH2P2O6
Space group P2_1/c (No. 14), 44 atoms in the conventional cell
Cell: a = 7.125 Å, b = 9.370 Å, c = 7.623 Å, β = 100.32 °
Cu ×4 at 0.3147 0.6039 0.9547; neighbours 4 O at 1.81–1.85 Å
P ×4 at 0.0170 0.9218 0.7009; neighbours 1 H at 1.38 Å, 3 O at 1.52–1.57 Å
P ×4 at 0.5637 0.8042 0.7995; neighbours 1 H at 1.39 Å, 3 O at 1.48–1.58 Å
H ×4 at 0.9236 0.8147 0.5946; neighbours 1 P at 1.38 Å
H ×4 at 0.4902 0.9039 0.9038; neighbours 1 P at 1.39 Å
O ×4 at 0.1053 0.5526 0.7861; neighbours 1 P at 1.52 Å, 1 Cu at 1.85 Å
O ×4 at 0.2042 0.9637 0.6380; neighbours 1 P at 1.55 Å, 1 Cu at 1.84 Å
O ×4 at 0.1144 0.8697 0.8919; neighbours 1 P at 1.57 Å
O ×4 at 0.4230 0.6755 0.7746; neighbours 1 P at 1.56 Å, 1 Cu at 1.82 Å
O ×4 at 0.5395 0.8645 0.6030; neighbours 1 P at 1.58 Å, 1 Cu at 1.81 Å
O ×4 at 0.7703 0.7800 0.8604; neighbours 1 P at 1.48 Å
Volume 125.2 Å³ per formula unit, formation energy -1.150 eV/atom

K2Fe2P3O12
Space group P1 (No. 1), 76 atoms in the conventional cell
Cell: a = 9.729 Å, b = 9.747 Å, c = 9.762 Å, α = 90.44 °, β = 90.88 °, γ = 90.21 °
K: neighbours 10 to 15 O at 2.74–3.54 Å
Fe: neighbours 6 O at 1.81–2.07 Å
P: neighbours 4 O at 1.51–1.60 Å
O: neighbours 1 P at 1.51–1.60 Å, 1 Fe at 1.81–2.07 Å, 1 to 3 K at 2.74–3.54 Å
Volume 231.4 Å³ per formula unit, formation energy -2.262 eV/atom

NaMn2O4
Space group C222_1 (No. 20), 56 atoms in the conventional cell
Cell: a = 8.255 Å, b = 9.065 Å, c = 8.214 Å
Na ×4 at 0.0000 0.2556 0.2500; neighbours 4 O at 2.12 Å
Na ×4 at 0.2230 0.0000 0.5000; neighbours 4 O at 2.14–2.16 Å
Mn ×8 at 0.8729 0.1375 0.6223; neighbours 6 O at 1.91–2.27 Å
Mn ×8 at 0.6244 0.8862 0.6281; neighbours 6 O at 1.86–1.95 Å
O ×8 at 0.3586 0.9021 0.1073; neighbours 3 Mn at 1.93–1.95 Å, 1 Na at 2.12 Å
O ×8 at 0.1062 0.6183 0.1457; neighbours 3 Mn at 1.86–2.23 Å, 1 Na at 2.14 Å
O ×8 at 0.8535 0.1115 0.3923; neighbours 3 Mn at 1.90–2.27 Å, 1 Na at 2.13 Å
O ×8 at 0.8928 0.8277 0.1397; neighbours 3 Mn at 1.95–1.99 Å, 1 Na at 2.16 Å
Volume 76.8 Å³ per formula unit, formation energy -1.963 eV/atom

MoN
Space group P6_3/mmc (No. 194), 8 atoms in the conventional cell
Cell: a = 2.841 Å, c = 11.324 Å
Mo ×2 at 0.0000 0.0000 0.2500; neighbours 6 N at 2.14 Å, 8 Mo at 2.83 Å
Mo ×2 at 0.0000 0.0000 0.5000; neighbours 6 N at 2.20 Å, 8 Mo at 2.83 Å
N ×4 at 0.3333 0.6667 0.3711; neighbours 6 Mo at 2.14–2.20 Å
Volume 19.8 Å³ per formula unit, formation energy -0.402 eV/atom